## Crystal structures (calculated, ±1.2 kcal/mol per atom)

### CdCe2Se2O2
Space group P4_2/nmc (No. 137), 14 atoms in the conventional cell
Cell: a = 4.002 Å, c = 18.443 Å
Ce ×4; neighbours 4 O at 2.33–2.35 Å, 4 Se at 3.29 Å
Cd ×2; neighbours 4 Se at 2.65 Å
Se ×4; neighbours 2 Cd at 2.65 Å, 4 Ce at 3.29 Å
O ×4; neighbours 4 Ce at 2.33–2.35 Å
Volume 147.7 Å³ per formula unit, formation energy -428 kcal/mol

---

### Ce2CdPb
Space group Fm-3m (No. 225), 16 atoms in the conventional cell
Cell: a = 7.743 Å
Ce ×8; neighbours 4 Pb at 3.35 Å, 4 Cd at 3.35 Å, 6 Ce at 3.87 Å
Cd ×4; neighbours 8 Ce at 3.35 Å
Pb ×4; neighbours 8 Ce at 3.35 Å
Volume 116.0 Å³ per formula unit, formation energy -49 kcal/mol

---

### Ce4PdCd
Space group F-43m (No. 216), 96 atoms in the conventional cell
Cell: a = 14.072 Å
Ce ×16; neighbours 3 Pd at 2.94 Å, 3 Cd at 3.46 Å, 9 Ce at 3.62–4.09 Å
Ce ×24; neighbours 2 Pd at 2.95 Å, 2 Cd at 3.57 Å, 10 Ce at 3.69–3.84 Å
Ce ×24; neighbours 2 Cd at 3.41 Å, 2 Pd at 3.62 Å, 10 Ce at 3.62–3.72 Å
Cd ×16; neighbours 3 Cd at 3.14 Å, 9 Ce at 3.41–3.57 Å
Pd ×16; neighbours 9 Ce at 2.94–3.62 Å
Volume 174.2 Å³ per formula unit, formation energy -52 kcal/mol

---

### Ce6Pd13Cd4
Space group Im-3m (No. 229), 46 atoms in the conventional cell
Cell: a = 9.750 Å
Ce ×12; neighbours 9 Pd at 2.92–3.34 Å, 4 Cd at 3.49 Å, 5 Ce at 3.84–4.18 Å
Cd ×8; neighbours 6 Pd at 2.74 Å, 6 Ce at 3.49 Å
Pd ×2; neighbours 6 Ce at 2.96 Å
Pd ×24; neighbours 2 Cd at 2.74 Å, 6 Pd at 2.82–3.11 Å, 4 Ce at 2.92–3.34 Å
Volume 463.4 Å³ per formula unit, formation energy -421 kcal/mol

---

### CePd2Cd20
Space group Fd-3m (No. 227), 184 atoms in the conventional cell
Cell: a = 15.577 Å
Ce ×8; neighbours 16 Cd at 3.37–3.41 Å
Cd ×96; neighbours 10 Cd at 2.86–3.31 Å, 1 Pd at 3.05 Å, 1 Ce at 3.41 Å
Cd ×48; neighbours 2 Pd at 2.76 Å, 10 Cd at 2.93–3.08 Å
Cd ×16; neighbours 12 Cd at 3.31 Å, 2 Ce at 3.37 Å
Pd ×16; neighbours 12 Cd at 2.76–3.05 Å
Volume 472.5 Å³ per formula unit, formation energy -119 kcal/mol

---

### Ce4PtCd
Space group F-43m (No. 216), 96 atoms in the conventional cell
Cell: a = 14.065 Å
Ce ×16; neighbours 3 Pt at 2.93 Å, 3 Cd at 3.49 Å, 9 Ce at 3.60–4.03 Å
Ce ×24; neighbours 2 Pt at 2.93 Å, 2 Cd at 3.57 Å, 10 Ce at 3.70–3.84 Å
Ce ×24; neighbours 2 Cd at 3.41 Å, 2 Pt at 3.60 Å, 10 Ce at 3.60–3.72 Å
Cd ×16; neighbours 3 Cd at 3.13 Å, 9 Ce at 3.41–3.57 Å
Pt ×16; neighbours 9 Ce at 2.93–3.60 Å
Volume 173.9 Å³ per formula unit, formation energy -70 kcal/mol

* * *

## Crystal structure

### YbCeCd2
Space group Fm-3m (No. 225), 16 atoms in the conventional cell
Cell: a = 7.631 Å
Yb ×4 at 0.5000 0.0000 0.0000; neighbours 8 Cd at 3.30 Å, 6 Ce at 3.82 Å
Ce ×4 at 0.0000 0.0000 0.0000; neighbours 8 Cd at 3.30 Å, 6 Yb at 3.82 Å
Cd ×8 at 0.7500 0.7500 0.2500; neighbours 4 Ce at 3.30 Å, 4 Yb at 3.30 Å
Volume 111.1 Å³ per formula unit, formation energy -31 kcal/mol